## Crystal structure (computed, from a machine-learned potential, ±0.05 eV/atom)

### AgH3CN3O4
Space group P2_1/c (No. 14), 96 atoms in the conventional cell
Cell: a = 6.237 Å, b = 16.635 Å, c = 10.188 Å, β = 107.99 °
Ag ×4 at 0.3864 0.8218 0.7907
Ag ×4 at 0.9235 0.9720 0.3350
H ×4 at 0.9029 0.0821 0.1075
H ×4 at 0.9625 0.1815 0.0891
H ×4 at 0.3712 0.1923 0.4107
H ×4 at 0.2196 0.2448 0.2670
H ×4 at 0.2886 0.9504 0.1676
H ×4 at 0.1687 0.8553 0.1761
C ×4 at 0.1457 0.1266 0.2696
C ×4 at 0.4652 0.8773 0.3230
N ×4 at 0.9620 0.1352 0.1543
N ×4 at 0.2854 0.1913 0.3079
N ×4 at 0.6226 0.9395 0.3684
N ×4 at 0.2920 0.8961 0.2139
N ×4 at 0.6936 0.9256 0.0114
N ×4 at 0.1072 0.8223 0.4879
O ×4 at 0.6469 0.8594 0.0512
O ×4 at 0.5902 0.9507 0.8925
O ×4 at 0.8490 0.9684 0.0887
O ×4 at 0.9920 0.8203 0.3633
O ×4 at 0.1898 0.8873 0.5417
O ×4 at 0.1410 0.7592 0.5587
O ×4 at 0.1846 0.0634 0.3367
O ×4 at 0.4967 0.8127 0.3866
Volume 125.7 Å³ per formula unit, formation energy -0.262 eV/atom

## Crystal structures (±5 kJ/mol per atom)

AgH2C2N3O
Space group Pbca (No. 61), 72 atoms in the conventional cell
Cell: a = 6.629 Å, b = 9.802 Å, c = 12.513 Å
Ag ×8 at 0.5554 0.2122 0.3293; neighbours 3 N at 2.14–2.70 Å, 1 O at 2.56 Å
H ×8 at 0.1532 0.2539 0.4140; neighbours 1 N at 1.01 Å
H ×8 at 0.9828 0.3770 0.4601; neighbours 1 N at 1.02 Å
C ×8 at 0.5559 0.5101 0.3452; neighbours 2 N at 1.17–1.30 Å
C ×8 at 0.2469 0.4526 0.4073; neighbours 1 O at 1.25 Å, 2 N at 1.34–1.38 Å
N ×8 at 0.6752 0.5932 0.3224; neighbours 1 C at 1.17 Å, 2 Ag at 2.14–2.70 Å
N ×8 at 0.4289 0.4122 0.3644; neighbours 2 C at 1.30–1.38 Å, 1 Ag at 2.18 Å
N ×8 at 0.1110 0.3531 0.4198; neighbours 2 H at 1.01 Å, 1 C at 1.34 Å
O ×8 at 0.2107 0.5742 0.4311; neighbours 1 C at 1.25 Å, 1 Ag at 2.56 Å
Volume 101.6 Å³ per formula unit, formation energy -130 kJ/mol

---

AgPbHC2N2SO
Space group Pnma (No. 62), 36 atoms in the conventional cell
Cell: a = 21.784 Å, b = 3.958 Å, c = 7.105 Å
Ag ×4 at 0.3020 0.7500 0.5097; neighbours 1 C at 2.11 Å, 3 S at 2.58–2.68 Å
H ×4 at 0.5495 0.7500 0.7839; neighbours 1 O at 0.97 Å
Pb ×4 at 0.5436 0.7500 0.1937; neighbours 3 O at 2.38–2.40 Å, 3 N at 2.60–2.94 Å
C ×4 at 0.3976 0.7500 0.4633; neighbours 1 N at 1.17 Å, 1 Ag at 2.11 Å
C ×4 at 0.1760 0.2500 0.5447; neighbours 1 N at 1.17 Å, 1 S at 1.67 Å
S ×4 at 0.2430 0.2500 0.6579; neighbours 1 C at 1.67 Å, 3 Ag at 2.58–2.68 Å
N ×4 at 0.1285 0.2500 0.4674; neighbours 1 C at 1.17 Å, 2 Pb at 2.94 Å
N ×4 at 0.4490 0.7500 0.4162; neighbours 1 C at 1.17 Å, 1 Pb at 2.60 Å
O ×4 at 0.5152 0.7500 0.8704; neighbours 1 H at 0.97 Å, 3 Pb at 2.38–2.40 Å
Volume 153.1 Å³ per formula unit, formation energy -94 kJ/mol

---

AgH8C3NS2O3
Space group Pbca (No. 61), 288 atoms in the conventional cell
Cell: a = 8.811 Å, b = 16.627 Å, c = 21.376 Å
Ag ×8 at 0.0857 0.7610 0.9720; neighbours 3 S at 2.50–2.55 Å, 1 O at 2.62 Å
Ag ×8 at 0.9715 0.7577 0.1715; neighbours 1 O at 2.39 Å, 3 S at 2.52–2.61 Å
H ×8 at 0.9324 0.5814 0.2518; neighbours 1 C at 1.09 Å
H ×8 at 0.0587 0.5522 0.1902; neighbours 1 C at 1.09 Å
H ×8 at 0.1079 0.5326 0.2692; neighbours 1 C at 1.09 Å
H ×8 at 0.0752 0.7756 0.3079; neighbours 1 C at 1.09 Å
H ×8 at 0.9801 0.6840 0.3258; neighbours 1 C at 1.09 Å
H ×8 at 0.1150 0.9596 0.0382; neighbours 1 C at 1.09 Å
H ×8 at 0.9254 0.9331 0.0597; neighbours 1 C at 1.09 Å
H ×8 at 0.0603 0.9595 0.1191; neighbours 1 C at 1.09 Å
H ×8 at 0.0869 0.5833 0.8904; neighbours 1 C at 1.09 Å
H ×8 at 0.1085 0.5485 0.9684; neighbours 1 C at 1.09 Å
H ×8 at 0.9582 0.5096 0.9214; neighbours 1 C at 1.09 Å
H ×8 at 0.7984 0.6196 0.8617; neighbours 1 C at 1.09 Å
H ×8 at 0.8204 0.7231 0.8783; neighbours 1 C at 1.09 Å
H ×8 at 0.1229 0.9356 0.8878; neighbours 1 C at 1.09 Å
H ×8 at 0.3101 0.9238 0.9189; neighbours 1 C at 1.09 Å
H ×8 at 0.2847 0.9357 0.8369; neighbours 1 C at 1.09 Å
C ×8 at 0.0880 0.7108 0.3124; neighbours 2 H at 1.09 Å, 2 S at 1.81 Å
C ×8 at 0.7894 0.6652 0.8981; neighbours 2 H at 1.09 Å, 2 S at 1.80 Å
C ×8 at 0.0505 0.5742 0.2381; neighbours 3 H at 1.09 Å, 1 S at 1.81 Å
C ×8 at 0.0440 0.9314 0.0737; neighbours 3 H at 1.09 Å, 1 S at 1.79 Å
C ×8 at 0.0268 0.5624 0.9317; neighbours 3 H at 1.09 Å, 1 S at 1.81 Å
C ×8 at 0.2357 0.9114 0.8795; neighbours 3 H at 1.09 Å, 1 S at 1.80 Å
S ×8 at 0.1453 0.6708 0.2374; neighbours 2 C at 1.81 Å, 1 Ag at 2.53 Å
S ×8 at 0.0929 0.8269 0.0795; neighbours 2 C at 1.79 Å, 2 Ag at 2.52–2.55 Å
S ×8 at 0.9086 0.6406 0.9644; neighbours 2 C at 1.81 Å, 1 Ag at 2.54 Å
S ×8 at 0.2235 0.8036 0.8752; neighbours 2 C at 1.80 Å, 2 Ag at 2.50–2.61 Å
N ×8 at 0.7726 0.8853 0.2332; neighbours 3 O at 1.24–1.27 Å
N ×8 at 0.2615 0.6337 0.0682; neighbours 3 O at 1.25–1.27 Å
O ×8 at 0.8413 0.8239 0.2548; neighbours 1 N at 1.27 Å, 1 Ag at 2.39 Å
O ×8 at 0.7831 0.9008 0.1761; neighbours 1 N at 1.25 Å
O ×8 at 0.6964 0.9279 0.2689; neighbours 1 N at 1.24 Å
O ×8 at 0.3010 0.6695 0.0183; neighbours 1 N at 1.27 Å, 1 Ag at 2.62 Å
O ×8 at 0.1239 0.6217 0.0788; neighbours 1 N at 1.25 Å
O ×8 at 0.3604 0.6113 0.1059; neighbours 1 N at 1.25 Å
Volume 195.7 Å³ per formula unit, formation energy -351 kJ/mol

---

AgTbH18C20N6O12
Space group P-1 (No. 2), 116 atoms in the conventional cell
Cell: a = 6.734 Å, b = 11.982 Å, c = 14.591 Å, α = 79.20 °, β = 77.04 °, γ = 79.64 °
Tb ×2 at 0.1623 0.0186 0.1965; neighbours 9 O at 2.30–2.57 Å
Ag ×2 at 0.2678 0.4246 0.5090; neighbours 3 N at 2.15–2.32 Å
H ×2 at 0.1222 0.8578 0.0650; neighbours 1 O at 0.99 Å
H ×2 at 0.1225 0.3936 0.7539; neighbours 1 C at 1.08 Å
H ×2 at 0.8086 0.1713 0.1068; neighbours 1 O at 0.98 Å
H ×2 at 0.8513 0.2883 0.5768; neighbours 1 C at 1.08 Å
H ×2 at 0.6024 0.9244 0.1485; neighbours 1 O at 0.97 Å
H ×2 at 0.6993 0.0986 0.1984; neighbours 1 O at 0.97 Å
H ×2 at 0.1462 0.0609 0.5320; neighbours 1 C at 1.08 Å
H ×2 at 0.5707 0.9182 0.0480; neighbours 1 O at 0.97 Å
H ×2 at 0.1802 0.4382 0.1523; neighbours 1 C at 1.08 Å
H ×2 at 0.3102 0.6460 0.8789; neighbours 1 C at 1.08 Å
H ×2 at 0.3079 0.2841 0.8993; neighbours 1 C at 1.08 Å
H ×2 at 0.4371 0.7987 0.2481; neighbours 1 O at 0.97 Å
H ×2 at 0.5788 0.2277 0.6105; neighbours 1 C at 1.08 Å
H ×2 at 0.9006 0.2781 0.2858; neighbours 1 C at 1.08 Å
H ×2 at 0.6547 0.1737 0.3211; neighbours 1 C at 1.08 Å
H ×2 at 0.2581 0.7569 0.2161; neighbours 1 O at 0.98 Å
H ×2 at 0.6337 0.5598 0.7374; neighbours 1 C at 1.08 Å
H ×2 at 0.9342 0.8721 0.1492; neighbours 1 O at 0.97 Å
C ×2 at 0.3191 0.0731 0.3434; neighbours 2 O at 1.26 Å, 1 C at 1.50 Å
C ×2 at 0.2896 0.3592 0.9333; neighbours 1 H at 1.08 Å, 2 C at 1.38 Å
C ×2 at 0.2422 0.3497 0.0317; neighbours 3 C at 1.39–1.49 Å
C ×2 at 0.2591 0.4342 0.7254; neighbours 1 H at 1.08 Å, 2 N at 1.31–1.35 Å
C ×2 at 0.2187 0.4467 0.0754; neighbours 1 H at 1.08 Å, 2 C at 1.39 Å
C ×2 at 0.2440 0.5537 0.0209; neighbours 3 C at 1.39–1.51 Å
C ×2 at 0.3910 0.1158 0.4185; neighbours 3 C at 1.39–1.50 Å
C ×2 at 0.2919 0.5632 0.9220; neighbours 1 H at 1.08 Å, 2 C at 1.38 Å
C ×2 at 0.2225 0.6604 0.0656; neighbours 2 O at 1.26 Å, 1 C at 1.51 Å
C ×2 at 0.9239 0.2980 0.3511; neighbours 1 H at 1.08 Å, 2 N at 1.31–1.36 Å
C ×2 at 0.2824 0.1030 0.5122; neighbours 1 H at 1.08 Å, 2 C at 1.39 Å
C ×2 at 0.5193 0.5213 0.7179; neighbours 1 H at 1.08 Å, 2 N at 1.31–1.36 Å
C ×2 at 0.3137 0.4660 0.8801; neighbours 2 C at 1.38 Å, 1 N at 1.42 Å
C ×2 at 0.5697 0.1670 0.3935; neighbours 1 H at 1.08 Å, 2 C at 1.38 Å
C ×2 at 0.8977 0.3033 0.5004; neighbours 1 H at 1.08 Å, 2 N at 1.31–1.35 Å
C ×2 at 0.6350 0.2079 0.4628; neighbours 2 C at 1.38 Å, 1 N at 1.42 Å
C ×2 at 0.2169 0.2345 0.0891; neighbours 2 O at 1.25 Å, 1 C at 1.49 Å
C ×2 at 0.3526 0.1429 0.5816; neighbours 3 C at 1.39–1.51 Å
C ×2 at 0.5272 0.1968 0.5564; neighbours 1 H at 1.08 Å, 2 C at 1.39 Å
C ×2 at 0.2431 0.1256 0.6841; neighbours 2 O at 1.25 Å, 1 C at 1.51 Å
N ×2 at 0.3494 0.4546 0.6359; neighbours 1 C at 1.31 Å, 1 N at 1.38 Å, 1 Ag at 2.15 Å
N ×2 at 0.0683 0.3544 0.3572; neighbours 1 C at 1.31 Å, 1 N at 1.38 Å
N ×2 at 0.5147 0.5100 0.6310; neighbours 1 C at 1.31 Å, 1 N at 1.38 Å, 1 Ag at 2.32 Å
N ×2 at 0.3610 0.4751 0.7792; neighbours 3 C at 1.35–1.42 Å
N ×2 at 0.8114 0.2648 0.4391; neighbours 3 C at 1.35–1.42 Å
N ×2 at 0.0503 0.3575 0.4525; neighbours 1 C at 1.31 Å, 1 N at 1.38 Å, 1 Ag at 2.16 Å
O ×2 at 0.1345 0.0573 0.3569; neighbours 1 C at 1.26 Å, 1 Tb at 2.43 Å
O ×2 at 0.2355 0.1485 0.0471; neighbours 1 C at 1.27 Å, 1 Tb at 2.44 Å
O ×2 at 0.1050 0.0629 0.7020; neighbours 1 C at 1.25 Å, 1 Tb at 2.30 Å
O ×2 at 0.2883 0.8074 0.2556; neighbours 2 H at 0.97 Å, 1 Tb at 2.57 Å
O ×2 at 0.8239 0.1331 0.1707; neighbours 2 H at 0.97 Å, 1 Tb at 2.51 Å
O ×2 at 0.2930 0.1727 0.7444; neighbours 1 C at 1.26 Å
O ×2 at 0.4442 0.0531 0.2672; neighbours 1 C at 1.27 Å, 1 Tb at 2.48 Å
O ×2 at 0.1953 0.6498 0.1546; neighbours 1 C at 1.26 Å
O ×2 at 0.1743 0.2251 0.1782; neighbours 1 C at 1.25 Å, 1 Tb at 2.45 Å
O ×2 at 0.2348 0.7535 0.0087; neighbours 1 C at 1.26 Å
O ×2 at 0.0392 0.9133 0.1066; neighbours 2 H at 0.97–0.99 Å, 1 Tb at 2.34 Å
O ×2 at 0.5078 0.9522 0.1052; neighbours 2 H at 0.97 Å, 1 Tb at 2.48 Å
Volume 557.7 Å³ per formula unit, formation energy -3204 kJ/mol

---

AgH6CN3S
Space group C2/c (No. 15), 96 atoms in the conventional cell
Cell: a = 12.671 Å, b = 7.152 Å, c = 12.166 Å, β = 98.98 °
Ag ×8 at 0.5653 0.4876 0.6551; neighbours 2 N at 2.26–2.28 Å, 2 S at 2.56–3.00 Å
H ×8 at 0.7012 0.1715 0.6817; neighbours 1 N at 1.01 Å
H ×8 at 0.7471 0.3224 0.5998; neighbours 1 N at 1.02 Å
H ×8 at 0.6505 0.1784 0.5499; neighbours 1 N at 1.02 Å
H ×8 at 0.6735 0.8256 0.6414; neighbours 1 N at 1.02 Å
H ×8 at 0.6098 0.8485 0.7486; neighbours 1 N at 1.02 Å
H ×8 at 0.5445 0.8674 0.6230; neighbours 1 N at 1.02 Å
C ×8 at 0.8826 0.6637 0.6006; neighbours 1 N at 1.18 Å, 1 S at 1.65 Å
S ×8 at 0.8692 0.8936 0.6038; neighbours 1 C at 1.65 Å, 2 Ag at 2.56–3.00 Å
N ×8 at 0.8892 0.5000 0.5964; neighbours 1 C at 1.18 Å
N ×8 at 0.6795 0.2592 0.6166; neighbours 3 H at 1.01 Å, 1 Ag at 2.28 Å
N ×8 at 0.6044 0.7957 0.6703; neighbours 3 H at 1.02 Å, 1 Ag at 2.26 Å
Volume 136.1 Å³ per formula unit, formation energy -175 kJ/mol

---

AgH4C2N3S2
Space group P2_1/c (No. 14), 48 atoms in the conventional cell
Cell: a = 4.390 Å, b = 16.492 Å, c = 9.137 Å, β = 111.72 °
Ag ×4 at 0.6954 0.5775 0.5258; neighbours 4 S at 2.48–2.74 Å
H ×4 at 0.2560 0.2235 0.5342; neighbours 1 N at 1.01 Å
H ×4 at 0.6935 0.7552 0.7760; neighbours 1 N at 1.01 Å
H ×4 at 0.8726 0.0760 0.6581; neighbours 1 N at 1.01 Å
H ×4 at 0.5829 0.1245 0.4967; neighbours 1 N at 1.01 Å
C ×4 at 0.6113 0.1650 0.7113; neighbours 2 N at 1.32 Å, 1 S at 1.73 Å
C ×4 at 0.9345 0.3944 0.7877; neighbours 1 N at 1.17 Å, 1 S at 1.66 Å
S ×4 at 0.6764 0.4721 0.7536; neighbours 1 C at 1.66 Å, 2 Ag at 2.60–2.74 Å
S ×4 at 0.7878 0.1541 0.9142; neighbours 1 C at 1.73 Å, 2 Ag at 2.48–2.69 Å
N ×4 at 0.1153 0.3394 0.8161; neighbours 1 C at 1.17 Å
N ×4 at 0.7031 0.1200 0.6147; neighbours 2 H at 1.01 Å, 1 C at 1.33 Å
N ×4 at 0.6226 0.7193 0.8478; neighbours 2 H at 1.01 Å, 1 C at 1.32 Å
Volume 153.6 Å³ per formula unit, formation energy -84 kJ/mol